Relaxed crystal structure (calculated, from a machine-learned potential, ±0.7 kcal/mol per atom)

NaCaNb2O6F
Space group Imma (No. 74), 44 atoms in the conventional cell
Cell: a = 7.295 Å, b = 7.385 Å, c = 10.371 Å
Na ×4 at 0.2500 0.2500 0.7500; neighbours 2 F at 2.27 Å, 6 O at 2.66 Å
Ca ×4 at 0.5000 0.0000 0.0000; neighbours 2 F at 2.22 Å, 6 O at 2.59 Å
Nb ×4 at 0.0000 0.0000 0.0000; neighbours 6 O at 1.96 Å
Nb ×4 at 0.7500 0.2500 0.2500; neighbours 6 O at 1.96 Å
O ×16 at 0.8032 0.0595 0.1234; neighbours 2 Nb at 1.96 Å, 1 Ca at 2.59 Å, 1 Na at 2.66 Å
O ×4 at 0.0000 0.2500 0.9363; neighbours 2 Nb at 1.96 Å, 2 Na at 2.66 Å
O ×4 at 0.5000 0.7500 0.8225; neighbours 2 Nb at 1.97 Å, 2 Ca at 2.61 Å
F ×4 at 0.5000 0.2500 0.8807; neighbours 2 Ca at 2.22 Å, 2 Na at 2.27 Å
Volume 139.7 Å³ per formula unit, formation energy -783 kcal/mol